# Relaxed crystal structures (computed, ±0.03 eV per atom)

MgWTeO6
Space group P1 (No. 1), 9 atoms in the conventional cell
Cell: a = 5.217 Å, b = 5.387 Å, c = 5.718 Å, α = 65.04 °, β = 62.94 °, γ = 62.58 °
Mg ×1 at 0.6490 0.7654 0.7703; neighbours 5 O at 1.95–2.08 Å
Te ×1 at 0.4997 0.5227 0.4524; neighbours 3 O at 1.87–1.94 Å
W ×1 at 0.9449 0.0220 0.0175; neighbours 6 O at 1.77–2.22 Å
O ×1 at 0.3401 0.7293 0.1650; neighbours 1 Te at 1.87 Å, 1 Mg at 2.08 Å, 1 W at 2.22 Å
O ×1 at 0.6733 0.3379 0.8889; neighbours 1 W at 1.77 Å, 1 Mg at 2.07 Å
O ×1 at 0.2736 0.1126 0.7577; neighbours 1 W at 1.80 Å, 1 Mg at 2.00 Å
O ×1 at 0.9475 0.7824 0.8739; neighbours 1 W at 1.79 Å, 1 Mg at 1.95 Å
O ×1 at 0.8310 0.2186 0.3119; neighbours 1 Te at 1.89 Å, 1 W at 2.08 Å
O ×1 at 0.7240 0.7627 0.3860; neighbours 1 Te at 1.94 Å, 1 Mg at 2.06 Å, 1 W at 2.12 Å
Volume 122.4 Å³ per formula unit, formation energy -17.88 eV per formula unit

---

KPO4
Space group P-1 (No. 2), 24 atoms in the conventional cell
Cell: a = 7.213 Å, b = 7.316 Å, c = 7.594 Å, α = 90.68 °, β = 91.90 °, γ = 101.91 °
K ×2 at 0.3956 0.7260 0.8294; neighbours 10 O at 2.70–3.33 Å
K ×2 at 0.0762 0.7726 0.3711; neighbours 9 O at 2.71–3.54 Å
P ×2 at 0.8825 0.6920 0.8484; neighbours 4 O at 1.52–1.54 Å
P ×2 at 0.5974 0.8037 0.3310; neighbours 4 O at 1.52 Å
O ×2 at 0.6580 0.6158 0.3243; neighbours 1 P at 1.53 Å, 2 K at 2.70–3.01 Å
O ×2 at 0.8158 0.8458 0.7427; neighbours 1 P at 1.54 Å, 3 K at 2.89–3.54 Å
O ×2 at 0.7210 0.5494 0.9251; neighbours 1 P at 1.53 Å, 2 K at 2.78–2.98 Å
O ×2 at 0.7621 0.9703 0.3663; neighbours 1 P at 1.53 Å, 3 K at 2.78–3.07 Å
O ×2 at 0.9930 0.7518 0.0205; neighbours 1 P at 1.52 Å, 2 K at 2.71–3.33 Å
O ×2 at 0.4487 0.7580 0.4695; neighbours 1 P at 1.52 Å, 2 K at 2.78 Å
O ×2 at 0.9907 0.6220 0.7021; neighbours 1 P at 1.52 Å, 3 K at 2.79–2.99 Å
O ×2 at 0.5288 0.8765 0.1581; neighbours 1 P at 1.53 Å, 2 K at 2.78–2.85 Å
Volume 98.0 Å³ per formula unit, formation energy -10.07 eV per formula unit

---

CeN2Cl5
Space group Pc (No. 7), 32 atoms in the conventional cell
Cell: a = 8.205 Å, b = 10.343 Å, c = 12.340 Å, β = 127.05 °
Ce ×2 at 0.7876 0.7691 0.5385; neighbours 6 Cl at 2.49–2.70 Å
Ce ×2 at 0.2170 0.7340 0.4621; neighbours 6 Cl at 2.49–2.70 Å
N ×2 at 0.9964 0.2666 0.5440; neighbours 1 N at 1.10 Å
N ×2 at 0.0011 0.2407 0.4596; neighbours 1 N at 1.10 Å
N ×2 at 0.4141 0.7713 0.9822; neighbours 1 N at 1.23 Å, 1 Cl at 1.76 Å
N ×2 at 0.5785 0.2715 0.5157; neighbours 1 N at 1.23 Å, 1 Cl at 1.76 Å
Cl ×2 at 0.6747 0.9862 0.4300; neighbours 1 Ce at 2.49 Å
Cl ×2 at 0.3274 0.5165 0.5696; neighbours 1 Ce at 2.49 Å
Cl ×2 at 0.1689 0.8464 0.6385; neighbours 2 Ce at 2.70 Å
Cl ×2 at 0.8354 0.6573 0.3614; neighbours 2 Ce at 2.70 Å
Cl ×2 at 0.6004 0.1811 0.1532; neighbours 2 Ce at 2.69 Å
Cl ×2 at 0.4045 0.6834 0.3478; neighbours 2 Ce at 2.69 Å
Cl ×2 at 0.4625 0.8690 0.1150; neighbours 1 N at 1.76 Å
Cl ×2 at 0.5291 0.6303 0.8828; neighbours 1 N at 1.76 Å
Cl ×2 at 0.0673 0.0697 0.8149; neighbours 1 Ce at 2.50 Å
Cl ×2 at 0.9341 0.4278 0.1838; neighbours 1 Ce at 2.49 Å
Volume 208.9 Å³ per formula unit, formation energy -9.18 eV per formula unit